Crystal structures (computed, ±6 kJ/mol per atom)

### MgRhZn2
Space group I4/mmm (No. 139), 8 atoms in the conventional cell
Cell: a = 3.752 Å, c = 8.143 Å
Mg ×2 at 0.5000 0.5000 0.0000; neighbours 4 Rh at 2.65 Å, 8 Zn at 2.77 Å
Zn ×4 at 0.0000 0.5000 0.7500; neighbours 4 Zn at 2.65 Å, 4 Rh at 2.77 Å, 4 Mg at 2.77 Å
Rh ×2 at 0.5000 0.5000 0.5000; neighbours 4 Mg at 2.65 Å, 8 Zn at 2.77 Å
Volume 57.3 Å³ per formula unit, formation energy -147 kJ/mol
Same arrangement of atoms: LiTcGa2

---

### Ba2AlBi3O8
Space group P1 (No. 1), 14 atoms in the conventional cell
Cell: a = 4.667 Å, b = 5.460 Å, c = 10.530 Å, α = 75.37 °, β = 84.25 °, γ = 85.02 °
Ba ×1 at 0.4864 0.8312 0.8234; neighbours 6 O at 2.62–2.90 Å
Ba ×1 at 0.4996 0.7789 0.2107; neighbours 6 O at 2.56–3.14 Å
Al ×1 at 0.4104 0.0900 0.5065; neighbours 4 O at 1.75–1.79 Å
Bi ×1 at 0.1126 0.5760 0.5814; neighbours 4 O at 2.11–2.69 Å
Bi ×1 at 0.9171 0.2766 0.9352; neighbours 3 O at 2.04–2.15 Å
Bi ×1 at 0.9863 0.2550 0.2847; neighbours 5 O at 2.04–2.79 Å
O ×1 at 0.4935 0.7657 0.5708; neighbours 1 Al at 1.75 Å, 1 Bi at 2.11 Å, 1 Ba at 2.77 Å
O ×1 at 0.3999 0.2420 0.6357; neighbours 1 Al at 1.76 Å, 1 Bi at 2.16 Å, 1 Ba at 2.62 Å
O ×1 at 0.3123 0.1210 0.9966; neighbours 1 Bi at 2.06 Å, 2 Ba at 2.71–2.73 Å
O ×1 at 0.0305 0.6051 0.7827; neighbours 2 Bi at 2.15 Å, 2 Ba at 2.67–2.77 Å
O ×1 at 0.0363 0.0811 0.4837; neighbours 1 Al at 1.79 Å, 2 Bi at 2.10–2.69 Å
O ×1 at 0.5333 0.2331 0.3409; neighbours 1 Al at 1.78 Å, 2 Bi at 2.14–2.66 Å, 2 Ba at 2.95–3.14 Å
O ×1 at 0.0020 0.6170 0.3013; neighbours 1 Bi at 2.04 Å, 2 Ba at 2.56–2.62 Å
O ×1 at 0.7799 0.5273 0.0464; neighbours 2 Bi at 2.04–2.79 Å, 2 Ba at 2.65–2.90 Å
Volume 257.8 Å³ per formula unit, formation energy -2765 kJ/mol

---

### LiAlSi2O7
Space group P1 (No. 1), 22 atoms in the conventional cell
Cell: a = 4.967 Å, b = 7.601 Å, c = 8.608 Å, α = 114.06 °, β = 90.23 °, γ = 90.02 °
Li ×1 at 0.3636 0.8784 0.7004; neighbours 4 O at 1.89–2.22 Å
Li ×1 at 0.8690 0.0558 0.2711; neighbours 3 O at 1.86–1.88 Å
Al ×1 at 0.8767 0.0633 0.6190; neighbours 4 O at 1.70–1.76 Å
Al ×1 at 0.3578 0.0855 0.0977; neighbours 4 O at 1.71–1.76 Å
Si ×1 at 0.8573 0.8954 0.8880; neighbours 4 O at 1.61–1.63 Å
Si ×1 at 0.8221 0.4936 0.8950; neighbours 4 O at 1.58–1.62 Å
Si ×1 at 0.3184 0.5074 0.1116; neighbours 4 O at 1.59–1.62 Å
Si ×1 at 0.3775 0.9255 0.3792; neighbours 4 O at 1.61 Å
O ×1 at 0.7335 0.9428 0.7350; neighbours 1 Si at 1.62 Å, 1 Al at 1.76 Å, 1 Li at 1.89 Å
O ×1 at 0.1749 0.9498 0.9110; neighbours 1 Si at 1.62 Å, 1 Al at 1.76 Å, 1 Li at 1.92 Å
O ×1 at 0.8122 0.6686 0.8333; neighbours 2 Si at 1.61–1.62 Å
O ×1 at 0.5230 0.4686 0.9557; neighbours 2 Si at 1.61 Å
O ×1 at 0.9159 0.3032 0.7414; neighbours 1 Si at 1.58 Å, 1 Al at 1.70 Å
O ×1 at 0.1931 0.9612 0.5437; neighbours 1 Si at 1.62 Å, 1 Al at 1.76 Å, 1 Li at 1.90 Å
O ×1 at 0.2837 0.5641 0.5704; neighbours 1 O at 1.20 Å, 1 Li at 2.22 Å
O ×1 at 0.2407 0.0216 0.2608; neighbours 1 Si at 1.62 Å, 1 Al at 1.76 Å, 1 Li at 1.86 Å
O ×1 at 0.6986 0.0172 0.0644; neighbours 1 Si at 1.63 Å, 1 Al at 1.76 Å, 1 Li at 1.88 Å
O ×1 at 0.3079 0.3267 0.1599; neighbours 1 Si at 1.59 Å, 1 Al at 1.71 Å
O ×1 at 0.0246 0.5559 0.0568; neighbours 2 Si at 1.62 Å
O ×1 at 0.4167 0.6966 0.2744; neighbours 2 Si at 1.61 Å
O ×1 at 0.6730 0.0199 0.4398; neighbours 1 Si at 1.62 Å, 1 Al at 1.76 Å, 1 Li at 1.86 Å
O ×1 at 0.4154 0.4242 0.5525; neighbours 1 O at 1.20 Å
Volume 148.4 Å³ per formula unit, formation energy -3052 kJ/mol

---

### LiFe5O8
Space group P4_332 (No. 212), 56 atoms in the conventional cell
Cell: a = 8.293 Å
Li ×4 at 0.8750 0.3750 0.1250; neighbours 6 O at 2.09 Å
Fe ×12 at 0.8750 0.8669 0.6169; neighbours 6 O at 1.95–2.06 Å
Fe ×8 at 0.7526 0.2474 0.7474; neighbours 4 O at 1.87–1.90 Å
O ×24 at 0.1228 0.1320 0.8663; neighbours 3 Fe at 1.87–2.01 Å, 1 Li at 2.09 Å
O ×8 at 0.6148 0.8852 0.1148; neighbours 4 Fe at 1.90–2.06 Å
Volume 142.6 Å³ per formula unit, formation energy -2430 kJ/mol
Same arrangement of atoms: LiGa5O8, LiCo5O8, LiAl5O8, NaV5O8

---

### Ba6Gd2Al4O15
Space group P2/c (No. 13), 54 atoms in the conventional cell
Cell: a = 7.846 Å, b = 5.905 Å, c = 18.327 Å, β = 91.53 °
Ba ×4 at 0.9984 0.7559 0.0822; neighbours 10 O at 2.50–3.24 Å
Ba ×4 at 0.5294 0.7488 0.0907; neighbours 10 O at 2.72–3.47 Å
Ba ×2 at 0.5000 0.7238 0.7500; neighbours 10 O at 2.66–3.60 Å
Ba ×2 at 0.0000 0.6751 0.7500; neighbours 8 O at 2.73–2.92 Å
Gd ×4 at 0.7464 0.7488 0.9104; neighbours 6 O at 2.24–2.40 Å
Al ×4 at 0.7469 0.7472 0.5575; neighbours 4 O at 1.77 Å
Al ×4 at 0.7213 0.7707 0.2665; neighbours 4 O at 1.73–1.78 Å
O ×2 at 0.5000 0.2065 0.7500; neighbours 2 Al at 1.76 Å, 4 Ba at 2.85–3.05 Å
O ×4 at 0.7345 0.5015 0.0035; neighbours 1 Al at 1.77 Å, 1 Gd at 2.25 Å, 4 Ba at 2.72–3.06 Å
O ×4 at 0.5574 0.7635 0.6082; neighbours 1 Al at 1.78 Å, 1 Gd at 2.40 Å, 3 Ba at 2.66–3.05 Å
O ×4 at 0.7353 0.0184 0.9962; neighbours 1 Al at 1.78 Å, 1 Gd at 2.24 Å, 4 Ba at 2.88–3.00 Å
O ×4 at 0.8065 0.3213 0.6857; neighbours 1 Al at 1.73 Å, 4 Ba at 2.50–3.60 Å
O ×4 at 0.7457 0.4465 0.8331; neighbours 1 Al at 1.78 Å, 1 Gd at 2.28 Å, 4 Ba at 2.78–2.93 Å
O ×4 at 0.7734 0.9709 0.8087; neighbours 1 Al at 1.75 Å, 1 Gd at 2.29 Å, 4 Ba at 2.73–3.47 Å
O ×4 at 0.9592 0.7545 0.5931; neighbours 1 Al at 1.77 Å, 1 Gd at 2.31 Å, 4 Ba at 2.91–3.24 Å
Volume 424.4 Å³ per formula unit, formation energy -8906 kJ/mol

---

### Ba2YSn3O8
Space group P4/mmm (No. 123), 14 atoms in the conventional cell
Cell: a = 4.224 Å, c = 11.431 Å
Ba ×2 at 0.5000 0.5000 0.1709; neighbours 12 O at 2.88–3.12 Å
Y ×1 at 0.5000 0.5000 0.5000; neighbours 8 O at 2.57 Å
Sn ×2 at 0.0000 0.0000 0.3663; neighbours 5 O at 2.07–2.11 Å
Sn ×1 at 0.0000 0.0000 0.0000; neighbours 6 O at 2.11 Å
O ×4 at 0.0000 0.5000 0.3721; neighbours 2 Sn at 2.11 Å, 2 Y at 2.57 Å, 2 Ba at 3.12 Å
O ×2 at 0.5000 0.0000 0.0000; neighbours 2 Sn at 2.11 Å, 4 Ba at 2.88 Å
O ×2 at 0.0000 0.0000 0.1853; neighbours 2 Sn at 2.07–2.12 Å, 4 Ba at 2.99 Å
Volume 203.9 Å³ per formula unit, formation energy -3278 kJ/mol
Same arrangement of atoms: Ba2YTi3O8

---

### Np2Pt2In
Space group P4/mbm (No. 127), 10 atoms in the conventional cell
Cell: a = 7.635 Å, c = 3.766 Å
Np ×4 at 0.6713 0.1713 0.5000; neighbours 6 Pt at 2.85–3.00 Å, 4 In at 3.40 Å, 7 Np at 3.70–4.00 Å
In ×2 at 0.5000 0.5000 0.0000; neighbours 4 Pt at 2.99 Å, 8 Np at 3.40 Å
Pt ×4 at 0.3688 0.1312 0.0000; neighbours 1 Pt at 2.83 Å, 6 Np at 2.85–3.00 Å, 2 In at 2.99 Å
Volume 109.8 Å³ per formula unit, formation energy -354 kJ/mol
Same arrangement of atoms: MgCe2Ni2, MgSm2Pd2, Np2Rh2In, Y2Cu2Cd

---

### RbTiI3
Space group P6_3 (No. 173), 30 atoms in the conventional cell
Cell: a = 13.867 Å, c = 6.806 Å
Rb ×6 at 0.6523 0.9998 0.3160; neighbours 10 I at 3.67–4.25 Å
Ti ×2 at 0.3333 0.6667 0.5959; neighbours 6 I at 2.89 Å
Ti ×2 at 0.3333 0.6667 0.1025; neighbours 6 I at 2.89 Å
Ti ×2 at 0.0000 0.0000 0.9470; neighbours 6 I at 2.88 Å
I ×6 at 0.0451 0.8590 0.6955; neighbours 2 Ti at 2.88 Å, 2 Rb at 3.67–3.73 Å
I ×6 at 0.1604 0.6553 0.8505; neighbours 2 Ti at 2.89 Å, 4 Rb at 3.70–4.25 Å
I ×6 at 0.1730 0.4886 0.3487; neighbours 2 Ti at 2.89 Å, 4 Rb at 3.80–4.25 Å
Volume 188.9 Å³ per formula unit, formation energy -585 kJ/mol